## Crystal structures (calculated, machine-learned potential, ±0.03 eV/atom)

### CrTa2NO5
Space group Pmn2_1 (No. 31), 18 atoms in the conventional cell
Cell: a = 9.144 Å, b = 4.675 Å, c = 4.678 Å
Ta ×4; neighbours 1 N at 1.93 Å, 5 O at 1.97–2.08 Å
Cr ×2; neighbours 1 N at 1.99 Å, 5 O at 2.00 Å
N ×2; neighbours 2 Ta at 1.93 Å, 1 Cr at 1.99 Å
O ×2; neighbours 1 Cr at 2.02 Å, 2 Ta at 2.02 Å
O ×4; neighbours 2 Ta at 1.97–2.08 Å, 1 Cr at 2.00 Å
O ×4; neighbours 2 Ta at 1.97–2.06 Å, 1 Cr at 2.01 Å
Volume 100.0 Å³ per formula unit, formation energy -2.504 eV/atom

---

### CrTa2NO5
Space group C2/m (No. 12), 36 atoms in the conventional cell
Cell: a = 6.654 Å, b = 6.620 Å, c = 9.097 Å, β = 90.33 °
Ta ×4; neighbours 1 N at 1.92 Å, 5 O at 1.97–2.11 Å
Ta ×4; neighbours 1 N at 1.92 Å, 5 O at 1.99–2.11 Å
Cr ×2; neighbours 6 O at 1.98–2.02 Å
Cr ×2; neighbours 2 N at 2.01 Å, 4 O at 2.02 Å
N ×4; neighbours 2 Ta at 1.92 Å, 1 Cr at 2.01 Å
O ×4; neighbours 2 Ta at 1.99–2.11 Å, 1 Cr at 2.02 Å
O ×4; neighbours 2 Ta at 1.97–2.11 Å, 1 Cr at 2.02 Å
O ×4; neighbours 2 Ta at 2.00 Å, 1 Cr at 2.02 Å
O ×8; neighbours 1 Cr at 1.98 Å, 2 Ta at 1.99–2.02 Å
Volume 100.2 Å³ per formula unit, formation energy -2.490 eV/atom

---

### CrTa2NO5
Space group P2_1 (No. 4), 18 atoms in the conventional cell
Cell: a = 4.687 Å, b = 4.680 Å, c = 9.135 Å, β = 90.36 °
Ta ×2; neighbours 6 O at 1.90–2.05 Å
Ta ×2; neighbours 2 N at 1.89–1.97 Å, 4 O at 1.96–2.24 Å
Cr ×2; neighbours 1 N at 1.98 Å, 5 O at 2.00–2.02 Å
N ×2; neighbours 2 Ta at 1.89–1.97 Å, 1 Cr at 1.98 Å
O ×2; neighbours 2 Ta at 1.90–2.24 Å, 1 Cr at 2.00 Å
O ×2; neighbours 2 Ta at 1.96–2.07 Å, 1 Cr at 2.00 Å
O ×2; neighbours 2 Ta at 1.99–2.03 Å, 1 Cr at 2.02 Å
O ×2; neighbours 2 Ta at 1.96–2.08 Å, 1 Cr at 2.02 Å
O ×2; neighbours 2 Ta at 1.99–2.05 Å, 1 Cr at 2.01 Å
Volume 100.2 Å³ per formula unit, formation energy -2.497 eV/atom